NdOs4L12, L = P, As and Sb, space group Im-3 (No. 204) (calculated, from a machine-learned potential, ±1.2 kcal/mol per atom)

compound,a (Å),volume per formula unit (Å³),shortest distance from L (Å),energy of formation (kcal/mol)
NdOs4P12,8.057,261.5,2.30,-254
NdOs4As12,8.510,308.2,2.45,-163
NdOs4Sb12,9.273,398.7,2.62,-97